# Crystal structures (computed, ±0.7 kcal/mol per atom)

### Cu7Mn11O24
Space group P1 (No. 1), 42 atoms in the conventional cell
Cell: a = 5.951 Å, b = 8.146 Å, c = 10.058 Å, α = 66.13 °, β = 75.73 °, γ = 89.76 °
Mn ×1 at 0.2569 0.6246 0.4977; neighbours 6 O at 1.89–1.97 Å
Mn ×1 at 0.0908 0.4610 0.8304; neighbours 6 O at 1.92–2.17 Å
Mn ×1 at 0.0884 0.9595 0.3307; neighbours 6 O at 1.90–1.96 Å
Mn ×1 at 0.7580 0.1241 0.4973; neighbours 6 O at 1.93–2.17 Å
Mn ×1 at 0.9263 0.2892 0.1646; neighbours 6 O at 1.86–1.96 Å
Mn ×1 at 0.5696 0.9583 0.8373; neighbours 6 O at 1.92–2.17 Å
Mn ×1 at 0.2413 0.6241 0.0037; neighbours 6 O at 1.89–1.97 Å
Mn ×1 at 0.7408 0.6201 0.0049; neighbours 6 O at 1.92–2.17 Å
Mn ×1 at 0.9213 0.2913 0.6644; neighbours 6 O at 1.92–2.17 Å
Mn ×1 at 0.4214 0.2932 0.6646; neighbours 6 O at 1.91–1.96 Å
Mn ×1 at 0.4005 0.7866 0.1721; neighbours 6 O at 1.90–1.97 Å
Cu ×1 at 0.9855 0.0010 0.9950; neighbours 4 O at 1.96–2.03 Å
Cu ×1 at 0.6763 0.6737 0.6630; neighbours 4 O at 2.00–2.05 Å
Cu ×1 at 0.5898 0.9574 0.3304; neighbours 6 O at 1.98–2.25 Å
Cu ×1 at 0.4977 0.2444 0.0074; neighbours 4 O at 1.98–2.02 Å
Cu ×1 at 0.1684 0.9173 0.6644; neighbours 4 O at 1.94–1.98 Å
Cu ×1 at 0.3503 0.3258 0.3326; neighbours 4 O at 1.96 Å
Cu ×1 at 0.8260 0.5837 0.3344; neighbours 4 O at 1.99–2.02 Å
O ×1 at 0.5767 0.2022 0.8210; neighbours 3 Mn at 1.91–2.17 Å, 1 Cu at 1.98 Å
O ×1 at 0.1108 0.2336 0.8078; neighbours 3 Mn at 1.95 Å, 1 Cu at 2.03 Å
O ×1 at 0.4117 0.5331 0.6533; neighbours 3 Mn at 1.90–2.16 Å, 1 Cu at 2.00 Å
O ×1 at 0.9613 0.5328 0.6567; neighbours 3 Mn at 1.95–1.97 Å, 1 Cu at 2.05 Å
O ×1 at 0.5395 0.7101 0.3372; neighbours 2 Mn at 1.91 Å, 2 Cu at 1.99–2.01 Å
O ×1 at 0.1101 0.7194 0.3311; neighbours 3 Mn at 1.94 Å, 1 Cu at 2.01 Å
O ×1 at 0.3926 0.0120 0.1884; neighbours 2 Mn at 1.91–1.93 Å, 2 Cu at 1.98 Å
O ×1 at 0.0857 0.6876 0.8477; neighbours 3 Mn at 1.91–2.17 Å, 1 Cu at 1.98 Å
O ×1 at 0.2325 0.8583 0.4915; neighbours 2 Mn at 1.89–1.91 Å, 2 Cu at 1.94–2.25 Å
O ×1 at 0.9442 0.0585 0.1703; neighbours 2 Mn at 1.86–1.90 Å, 2 Cu at 1.96–2.23 Å
O ×1 at 0.7849 0.9004 0.4734; neighbours 2 Mn at 1.93 Å, 2 Cu at 1.98–2.00 Å
O ×1 at 0.5525 0.7054 0.8594; neighbours 3 Mn at 1.96–1.98 Å, 1 Cu at 2.05 Å
O ×1 at 0.0829 0.1967 0.3218; neighbours 3 Mn at 1.90–2.16 Å, 1 Cu at 1.96 Å
O ×1 at 0.6396 0.2068 0.3219; neighbours 2 Mn at 1.92 Å, 2 Cu at 1.97–2.02 Å
O ×1 at 0.7685 0.3831 0.0086; neighbours 3 Mn at 1.92–2.17 Å, 1 Cu at 1.98 Å
O ×1 at 0.8975 0.0574 0.6632; neighbours 3 Mn at 1.92–2.17 Å, 1 Cu at 1.97 Å
O ×1 at 0.2189 0.3874 0.0045; neighbours 3 Mn at 1.93–1.96 Å, 1 Cu at 2.02 Å
O ×1 at 0.4300 0.0550 0.6718; neighbours 3 Mn at 1.91–2.17 Å, 1 Cu at 1.96 Å
O ×1 at 0.9344 0.5386 0.1464; neighbours 3 Mn at 1.95–1.96 Å, 1 Cu at 2.02 Å
O ×1 at 0.7298 0.3508 0.5229; neighbours 3 Mn at 1.95–1.97 Å, 1 Cu at 2.02 Å
O ×1 at 0.3988 0.5611 0.1576; neighbours 3 Mn at 1.90–2.15 Å, 1 Cu at 1.97 Å
O ×1 at 0.2636 0.3834 0.5096; neighbours 3 Mn at 1.91–2.15 Å, 1 Cu at 1.97 Å
O ×1 at 0.2496 0.8505 0.0133; neighbours 3 Mn at 1.89–2.15 Å, 1 Cu at 1.99 Å
O ×1 at 0.6972 0.8564 0.0132; neighbours 3 Mn at 1.97 Å, 1 Cu at 2.01 Å
Volume 429.6 Å³ per formula unit, formation energy -1551 kcal/mol

### CuMnP2O8
Space group P1 (No. 1), 36 atoms in the conventional cell
Cell: a = 8.136 Å, b = 8.219 Å, c = 8.331 Å, α = 118.30 °, β = 91.57 °, γ = 118.90 °
Mn ×1 at 0.6456 0.7157 0.3584; neighbours 6 O at 1.80–1.95 Å
Mn ×1 at 0.8556 0.2788 0.1404; neighbours 6 O at 1.84–1.99 Å
Mn ×1 at 0.3580 0.2836 0.6442; neighbours 6 O at 1.83–1.98 Å
Cu ×1 at 0.0026 0.9979 0.9979; neighbours 6 O at 1.97–2.26 Å
Cu ×1 at 0.1385 0.7123 0.8543; neighbours 6 O at 1.89–2.33 Å
Cu ×1 at 0.5021 0.9972 0.4971; neighbours 6 O at 2.02–2.38 Å
P ×1 at 0.2458 0.4838 0.0327; neighbours 4 O at 1.48–1.56 Å
P ×1 at 0.9453 0.2110 0.4624; neighbours 4 O at 1.47–1.58 Å
P ×1 at 0.5379 0.7933 0.7526; neighbours 4 O at 1.48–1.57 Å
P ×1 at 0.4655 0.2202 0.2570; neighbours 4 O at 1.50–1.56 Å
P ×1 at 0.0457 0.7861 0.5331; neighbours 4 O at 1.50–1.58 Å
P ×1 at 0.7537 0.5137 0.9666; neighbours 4 O at 1.52–1.55 Å
O ×1 at 0.1162 0.1914 0.5052; neighbours 1 P at 1.53 Å, 1 Mn at 1.84 Å
O ×1 at 0.4915 0.5644 0.6894; neighbours 1 P at 1.52 Å, 1 Mn at 1.84 Å
O ×1 at 0.3034 0.3519 0.8710; neighbours 1 P at 1.53 Å, 1 Mn at 1.83 Å
O ×1 at 0.0648 0.2913 0.0347; neighbours 1 P at 1.56 Å, 1 Mn at 1.92 Å, 1 Cu at 2.07 Å
O ×1 at 0.2072 0.6317 0.0103; neighbours 1 P at 1.48 Å, 1 Cu at 1.89 Å
O ×1 at 0.3971 0.6321 0.2381; neighbours 1 P at 1.54 Å, 1 Mn at 1.86 Å, 1 Cu at 2.38 Å
O ×1 at 0.9519 0.1945 0.2695; neighbours 1 P at 1.55 Å, 1 Mn at 1.85 Å, 1 Cu at 2.26 Å
O ×1 at 0.7328 0.0027 0.4110; neighbours 1 P at 1.58 Å, 1 Mn at 1.91 Å, 1 Cu at 2.02 Å
O ×1 at 0.6185 0.1714 0.1874; neighbours 1 P at 1.53 Å, 1 Mn at 1.84 Å
O ×1 at 0.5754 0.8374 0.5889; neighbours 1 P at 1.57 Å, 1 Mn at 1.95 Å, 1 Cu at 2.09 Å
O ×1 at 0.2730 0.0844 0.0980; neighbours 1 P at 1.50 Å, 2 Cu at 1.97–2.33 Å
O ×1 at 0.0090 0.5698 0.3625; neighbours 1 P at 1.53 Å, 1 Mn at 1.87 Å
O ×1 at 0.9495 0.4032 0.6151; neighbours 1 P at 1.47 Å, 1 Cu at 2.01 Å
O ×1 at 0.7389 0.9635 0.9257; neighbours 1 P at 1.57 Å, 1 Mn at 1.99 Å, 1 Cu at 2.06 Å
O ×1 at 0.4367 0.1661 0.4148; neighbours 1 P at 1.56 Å, 1 Mn at 1.98 Å, 1 Cu at 2.07 Å
O ×1 at 0.3815 0.8310 0.8031; neighbours 1 P at 1.48 Å, 1 Cu at 1.90 Å
O ×1 at 0.2591 0.9757 0.5638; neighbours 1 P at 1.58 Å, 1 Mn at 1.97 Å, 1 Cu at 2.02 Å
O ×1 at 0.0414 0.8024 0.7200; neighbours 1 P at 1.50 Å, 2 Cu at 1.93–2.25 Å
O ×1 at 0.5940 0.3415 0.7629; neighbours 1 P at 1.55 Å, 1 Mn at 1.86 Å, 1 Cu at 2.32 Å
O ×1 at 0.8029 0.3692 0.9926; neighbours 1 P at 1.52 Å, 1 Mn at 1.84 Å
O ×1 at 0.9260 0.7071 0.9685; neighbours 1 P at 1.52 Å, 2 Cu at 1.99–2.04 Å
O ×1 at 0.6755 0.6173 0.1203; neighbours 1 P at 1.52 Å, 1 Mn at 1.83 Å
O ×1 at 0.5576 0.4693 0.3607; neighbours 1 P at 1.52 Å, 1 Mn at 1.80 Å
O ×1 at 0.9000 0.8374 0.4898; neighbours 1 P at 1.52 Å, 1 Mn at 1.82 Å
Volume 135.0 Å³ per formula unit, formation energy -549 kcal/mol

### CuMnP2O8
Space group P2_1/m (No. 11), 24 atoms in the conventional cell
Cell: a = 4.912 Å, b = 5.914 Å, c = 9.847 Å, β = 93.78 °
Mn ×2 at 0.9238 0.7500 0.7015; neighbours 6 O at 1.86–2.34 Å
Cu ×2 at 0.6407 0.7500 0.1917; neighbours 4 O at 1.80–1.84 Å
P ×2 at 0.0985 0.7500 0.3974; neighbours 4 O at 1.52–1.55 Å
P ×2 at 0.5539 0.2500 0.1100; neighbours 4 O at 1.51–1.56 Å
O ×2 at 0.8640 0.2500 0.4477; neighbours 1 P at 1.52 Å, 1 Mn at 1.86 Å
O ×2 at 0.7848 0.7500 0.3645; neighbours 1 P at 1.55 Å, 1 Cu at 1.80 Å
O ×2 at 0.2536 0.2500 0.1335; neighbours 1 P at 1.51 Å, 1 Mn at 1.89 Å
O ×2 at 0.4046 0.7500 0.0424; neighbours 1 P at 1.53 Å, 1 Cu at 1.81 Å
O ×4 at 0.2289 0.9569 0.3357; neighbours 1 P at 1.53 Å, 1 Mn at 1.91 Å
O ×4 at 0.7195 0.0540 0.1811; neighbours 1 P at 1.56 Å, 1 Cu at 1.84 Å, 1 Mn at 2.34 Å
Volume 142.7 Å³ per formula unit, formation energy -545 kcal/mol

### CuMn5P4O16
Space group P2_1 (No. 4), 52 atoms in the conventional cell
Cell: a = 6.074 Å, b = 11.602 Å, c = 8.772 Å, β = 98.92 °
Mn ×2 at 0.8773 0.8091 0.3699; neighbours 5 O at 2.07–2.21 Å
Mn ×2 at 0.6219 0.1976 0.6248; neighbours 5 O at 2.05–2.20 Å
Mn ×2 at 0.0897 0.6084 0.9497; neighbours 6 O at 2.05–2.39 Å
Mn ×2 at 0.4099 0.3829 0.0589; neighbours 6 O at 2.11–2.42 Å
Mn ×2 at 0.5751 0.5683 0.7365; neighbours 5 O at 1.96–2.39 Å
Cu ×2 at 0.9191 0.4497 0.2988; neighbours 4 O at 1.91–2.04 Å
P ×2 at 0.0477 0.5881 0.6099; neighbours 4 O at 1.52–1.56 Å
P ×2 at 0.4377 0.4240 0.3942; neighbours 4 O at 1.54 Å
P ×2 at 0.6390 0.6370 0.0933; neighbours 4 O at 1.53 Å
P ×2 at 0.8594 0.3544 0.9132; neighbours 4 O at 1.52–1.55 Å
O ×2 at 0.2524 0.5782 0.7344; neighbours 1 P at 1.53 Å, 2 Mn at 1.96–2.29 Å
O ×2 at 0.2232 0.4286 0.2753; neighbours 1 P at 1.54 Å, 1 Cu at 1.91 Å, 1 Mn at 2.42 Å
O ×2 at 0.6519 0.7037 0.9435; neighbours 1 P at 1.54 Å, 2 Mn at 2.11–2.39 Å
O ×2 at 0.8445 0.2818 0.0551; neighbours 1 P at 1.52 Å, 1 Mn at 2.05 Å
O ×2 at 0.4237 0.5659 0.0748; neighbours 1 P at 1.53 Å, 2 Mn at 2.13–2.21 Å
O ×2 at 0.0748 0.4266 0.9318; neighbours 1 P at 1.54 Å, 2 Mn at 2.11–2.22 Å
O ×2 at 0.9969 0.4684 0.5318; neighbours 1 P at 1.56 Å, 1 Cu at 2.04 Å, 1 Mn at 2.13 Å
O ×2 at 0.4873 0.5402 0.4764; neighbours 1 P at 1.54 Å, 2 Mn at 2.09–2.28 Å
O ×2 at 0.6285 0.7205 0.2286; neighbours 1 P at 1.54 Å, 2 Mn at 2.07–2.16 Å
O ×2 at 0.8724 0.2775 0.7708; neighbours 1 P at 1.55 Å, 2 Mn at 2.05–2.13 Å
O ×2 at 0.8523 0.5633 0.1271; neighbours 1 P at 1.54 Å, 1 Cu at 2.00 Å, 1 Mn at 2.34 Å
O ×2 at 0.6456 0.4278 0.8816; neighbours 1 P at 1.54 Å, 2 Mn at 2.07–2.33 Å
O ×2 at 0.8669 0.6263 0.7009; neighbours 1 P at 1.52 Å, 2 Mn at 1.97–2.39 Å
O ×2 at 0.6206 0.3940 0.2961; neighbours 1 P at 1.55 Å, 1 Cu at 1.92 Å, 1 Mn at 2.27 Å
O ×2 at 0.0794 0.6777 0.4870; neighbours 1 P at 1.53 Å, 2 Mn at 2.12–2.20 Å
O ×2 at 0.4194 0.3299 0.5146; neighbours 1 P at 1.54 Å, 2 Mn at 2.10–2.21 Å
Volume 305.3 Å³ per formula unit, formation energy -1425 kcal/mol